HfVGe polymorphs (calculated, from a machine-learned potential, ±7 meV/atom)

a) P4/nmm, 49.3 Å³ per formula unit, relative energy 0 meV/atom; a = 3.693 Å, c = 7.230 Å; origin choice 2
   Hf (0.750, 0.750, 0.362): 5 Ge at 2.73–2.81 Å, 4 V at 3.20 Å, 8 Hf at 3.29–3.69 Å
   V (0.750, 0.250, 0.000): 4 Ge at 2.58 Å, 8 V at 2.61–3.69 Å, 4 Hf at 3.20 Å
   Ge (0.750, 0.750, 0.750): 4 V at 2.58 Å, 5 Hf at 2.73–2.81 Å

b) I4/mmm, 49.4 Å³ per formula unit, relative energy 9 meV/atom; a = 3.709 Å, c = 14.356 Å
   Hf (0.000, 0.000, 0.677): 5 Ge at 2.72–2.80 Å, 4 V at 3.15 Å, 8 Hf at 3.35–3.71 Å
   V (0.500, 0.000, 0.500): 4 Ge at 2.61 Å, 8 V at 2.62–3.71 Å, 4 Hf at 3.15 Å
   Ge (0.500, 0.500, 0.628): 4 V at 2.61 Å, 5 Hf at 2.72–2.80 Å

* * *

Crystal structures (±0.05 eV per atom)

### Hf3Mo8Ge
Space group P3m1 (No. 156), 12 atoms in the conventional cell
Cell: a = 5.312 Å, c = 8.524 Å
Hf ×1; neighbours 12 Mo at 3.00–3.10 Å, 1 Hf at 3.24 Å, 3 Ge at 3.25 Å
Hf ×1; neighbours 12 Mo at 3.07–3.12 Å, 4 Hf at 3.24 Å
Hf ×1; neighbours 12 Mo at 3.07–3.12 Å, 1 Ge at 3.15 Å, 3 Hf at 3.24 Å
Ge ×1; neighbours 12 Mo at 3.06–3.12 Å, 4 Hf at 3.15–3.25 Å
Mo ×1; neighbours 6 Mo at 2.62–2.64 Å, 3 Hf at 3.10 Å, 3 Ge at 3.12 Å
Mo ×1; neighbours 6 Mo at 2.65–2.68 Å, 6 Hf at 3.11 Å
Mo ×3; neighbours 6 Mo at 2.59–2.72 Å, 4 Hf at 3.00–3.12 Å, 2 Ge at 3.06 Å
Mo ×3; neighbours 6 Mo at 2.59–2.72 Å, 5 Hf at 3.07–3.12 Å, 1 Ge at 3.08 Å
Volume 208.3 Å³ per formula unit, formation energy 0.30 eV per formula unit

---

### HfMoGe
Space group Pnma (No. 62), 12 atoms in the conventional cell
Cell: a = 6.953 Å, b = 3.519 Å, c = 8.292 Å
Hf ×4; neighbours 5 Ge at 2.74–2.90 Å, 6 Mo at 2.97–3.46 Å, 6 Hf at 3.34–3.74 Å
Ge ×4; neighbours 4 Mo at 2.55–2.71 Å, 5 Hf at 2.74–2.90 Å
Mo ×4; neighbours 4 Ge at 2.55–2.71 Å, 4 Mo at 2.75–3.52 Å, 6 Hf at 2.97–3.46 Å
Volume 50.7 Å³ per formula unit, formation energy -1.91 eV per formula unit

---

### Hf8Mo5Ge
Space group Amm2 (No. 38), 56 atoms in the conventional cell
Cell: a = 8.663 Å, b = 8.603 Å, c = 14.623 Å
Hf ×8; neighbours 1 Ge at 2.66 Å, 5 Mo at 2.89–3.10 Å, 8 Hf at 3.02–3.52 Å
Hf ×4; neighbours 1 Ge at 2.65 Å, 6 Mo at 2.91–3.06 Å, 7 Hf at 3.04–3.49 Å
Hf ×8; neighbours 1 Ge at 2.69 Å, 5 Mo at 2.85–3.23 Å, 8 Hf at 3.02–3.56 Å
Hf ×4; neighbours 1 Ge at 2.69 Å, 6 Mo at 2.76–3.29 Å, 8 Hf at 3.06–4.19 Å
Hf ×2; neighbours 4 Mo at 2.89–3.24 Å, 1 Ge at 3.17 Å, 10 Hf at 3.18–4.19 Å
Hf ×4; neighbours 2 Mo at 2.82–2.88 Å, 1 Ge at 3.01 Å, 10 Hf at 3.16–3.38 Å
Hf ×2; neighbours 2 Mo at 2.92 Å, 1 Ge at 3.02 Å, 10 Hf at 3.24–3.26 Å
Ge ×2; neighbours 7 Hf at 2.65–3.17 Å, 2 Mo at 2.88 Å
Ge ×2; neighbours 9 Hf at 2.69–3.02 Å
Mo ×4; neighbours 6 Mo at 2.67–2.72 Å, 6 Hf at 2.94–3.04 Å
Mo ×4; neighbours 5 Mo at 2.72–2.84 Å, 7 Hf at 2.85–3.10 Å
Mo ×2; neighbours 6 Mo at 2.67–2.91 Å, 6 Hf at 2.76–3.09 Å
Mo ×4; neighbours 4 Mo at 2.71–2.81 Å, 8 Hf at 2.82–3.29 Å
Mo ×2; neighbours 4 Mo at 2.72–2.81 Å, 8 Hf at 2.88–3.10 Å
Mo ×4; neighbours 3 Mo at 2.80–3.67 Å, 1 Ge at 2.88 Å, 9 Hf at 3.06–3.24 Å
Volume 272.4 Å³ per formula unit, formation energy -1.94 eV per formula unit

---

### Na4Hf2Ge3O12
Space group R-3c (No. 167), 126 atoms in the conventional cell
Cell: a = 9.430 Å, c = 22.202 Å
Na ×6; neighbours 6 O at 2.41 Å
Na ×18; neighbours 6 O at 2.52–2.61 Å
Hf ×12; neighbours 6 O at 2.02–2.12 Å
Ge ×18; neighbours 4 O at 1.74 Å
O ×36; neighbours 1 Ge at 1.74 Å, 1 Hf at 2.02 Å, 1 Na at 2.57 Å
O ×36; neighbours 1 Ge at 1.74 Å, 1 Hf at 2.12 Å, 3 Na at 2.41–2.61 Å
Volume 285.0 Å³ per formula unit, formation energy -54.26 eV per formula unit

---

### NaHf2Ge2P5SO24
Space group P1 (No. 1), 105 atoms in the conventional cell
Cell: a = 8.195 Å, b = 8.215 Å, c = 22.502 Å, α = 90.28 °, β = 90.09 °, γ = 119.80 °
Na: neighbours 5 to 7 O at 2.39–3.02 Å
Hf: neighbours 6 O at 1.97–2.20 Å
Ge: neighbours 6 O at 1.79–2.15 Å
P: neighbours 4 O at 1.50–1.55 Å
S: neighbours 4 O at 1.45–1.48 Å
O: neighbours 0 to 1 P at 1.50–1.55 Å, 0 to 1 Hf at 1.97–2.20 Å, 0 to 1 Na at 2.39–3.02 Å, 0 to 1 Ge at 1.79–2.15 Å, 0 to 1 S at 1.45–1.48 Å
Volume 438.2 Å³ per formula unit, formation energy -89.66 eV per formula unit

---

### Na2HfSiGeP2O12
Space group P1 (No. 1), 114 atoms in the conventional cell
Cell: a = 8.590 Å, b = 8.625 Å, c = 21.891 Å, α = 90.20 °, β = 90.16 °, γ = 119.79 °
Na: neighbours 6 to 8 O at 2.22–3.05 Å
Hf: neighbours 6 O at 1.94–2.16 Å
Si: neighbours 4 O at 1.59–1.65 Å
Ge: neighbours 6 O at 1.77–2.01 Å
P: neighbours 4 O at 1.51–1.55 Å
O: neighbours 0 to 1 P at 1.51–1.55 Å, 0 to 1 Ge at 1.77–2.01 Å, 0 to 2 Na at 2.22–3.05 Å, 0 to 1 Si at 1.59–1.65 Å, 0 to 1 Hf at 1.94–2.16 Å
Volume 234.6 Å³ per formula unit, formation energy -52.20 eV per formula unit

* * *

HfCuGe polymorphs (±1.9 kJ/mol)

1) Pnma, 46.8 Å³ per formula unit, energy above the lowest 3.3 kJ/mol; a = 6.466 Å, b = 3.934 Å, c = 7.364 Å
   Hf (0.012, 0.750, 0.308): 6 Ge at 2.77–3.39 Å, 6 Cu at 2.85–3.00 Å, 6 Hf at 3.34–3.93 Å
   Cu (0.167, 0.750, 0.924): 4 Ge at 2.40–2.54 Å, 6 Hf at 2.85–3.00 Å, 2 Cu at 3.13 Å
   Ge (0.776, 0.750, 0.896): 4 Cu at 2.40–2.54 Å, 6 Hf at 2.77–3.39 Å
2) I4/mmm, 47.4 Å³ per formula unit, energy above the lowest 0.0 kJ/mol; a = 3.752 Å, c = 13.459 Å
   Hf (0.000, 0.000, 0.329): 5 Ge at 2.72 Å, 4 Cu at 2.97 Å, 8 Hf at 3.40–3.75 Å
   Cu (0.500, 0.000, 0.000): 4 Ge at 2.53 Å, 4 Cu at 2.65 Å, 4 Hf at 2.97 Å
   Ge (0.000, 0.000, 0.126): 4 Cu at 2.53 Å, 5 Hf at 2.72 Å

* * *

Na3HfSi2GePO12 polymorphs (±3 kcal/mol)

A) P1, 243.8 Å³ per formula unit, energy above the lowest 0.0 kcal/mol; a = 8.775 Å, b = 8.968 Å, c = 12.393 Å, α = 90.1 °, β = 90.1 °, γ = 90.5 °
   Na: 6 to 8 O at 2.29–3.02 Å
   Hf: 6 O at 1.97–2.24 Å
   Si: 4 O at 1.59–1.65 Å
   Ge: 5 to 6 O at 1.75–2.11 Å
   P: 4 O at 1.51–1.56 Å
   O: 0 to 1 Si at 1.59–1.65 Å, 0 to 1 Hf at 1.97–2.24 Å, 0 to 3 Na at 2.29–3.02 Å, 0 to 1 Ge at 1.75–2.11 Å, 0 to 1 P at 1.51–1.56 Å
B) P1, 241.6 Å³ per formula unit, energy above the lowest 2.0 kcal/mol; a = 8.744 Å, b = 8.759 Å, c = 21.831 Å, α = 89.7 °, β = 89.7 °, γ = 60.1 °
   Na: 6 to 8 O at 2.25–3.05 Å
   Hf: 6 O at 1.95–2.21 Å
   Si: 4 O at 1.60–1.67 Å
   Ge: 6 O at 1.78–2.14 Å
   P: 4 O at 1.51–1.55 Å
   O: 0 to 1 P at 1.51–1.55 Å, 0 to 1 Ge at 1.78–2.14 Å, 1 to 3 Na at 2.25–3.05 Å, 0 to 1 Si at 1.60–1.67 Å, 0 to 1 Hf at 1.95–2.21 Å